## Crystal structures (computed, machine-learned potential, ±0.07 eV/atom)

### Pu3Ta
Space group Pm-3m (No. 221), 4 atoms in the conventional cell
Cell: a = 4.526 Å
Pu ×3 at 0.5000 0.0000 0.0000; neighbours 14 Pu at 3.20–4.53 Å, 4 Ta at 3.20 Å
Ta ×1 at 0.5000 0.5000 0.5000; neighbours 12 Pu at 3.20 Å
Volume 92.7 Å³ per formula unit, formation energy 0.210 eV/atom

### Pb3Zr2TiO9
Space group Cm (No. 8), 30 atoms in the conventional cell
Cell: a = 5.729 Å, b = 17.228 Å, c = 4.188 Å, β = 90.55 °
Zr ×4 at 0.9772 0.3341 0.0317; neighbours 6 O at 2.00–2.21 Å
Ti ×2 at 0.9841 0.0000 0.0514; neighbours 6 O at 1.76–2.43 Å
Pb ×4 at 0.9425 0.1584 0.5881; neighbours 6 O at 2.37–2.99 Å
Pb ×2 at 0.4685 0.0000 0.6070; neighbours 8 O at 2.46–3.03 Å
O ×4 at 0.7494 0.0794 0.9649; neighbours 1 Ti at 1.95 Å, 1 Zr at 2.18 Å, 2 Pb at 2.37–2.58 Å
O ×4 at 0.7304 0.4209 0.9690; neighbours 1 Ti at 1.99 Å, 1 Zr at 2.07 Å, 2 Pb at 2.46–2.66 Å
O ×4 at 0.2626 0.2579 0.9789; neighbours 2 Zr at 2.02–2.11 Å, 2 Pb at 2.42–2.99 Å
O ×4 at 0.5126 0.1608 0.5075; neighbours 2 Zr at 2.00–2.21 Å, 2 Pb at 2.48–2.81 Å
O ×2 at 0.4878 0.5000 0.4717; neighbours 2 Ti at 1.76–2.43 Å, 4 Pb at 2.78–3.03 Å
Volume 206.7 Å³ per formula unit, formation energy -2.609 eV/atom

### Li4VF6
Space group P2_1/c (No. 14), 22 atoms in the conventional cell
Cell: a = 5.396 Å, b = 8.789 Å, c = 5.145 Å, β = 111.47 °
Li ×4 at 0.8941 0.8333 0.1482; neighbours 4 F at 1.81–1.90 Å
Li ×4 at 0.5918 0.1602 0.0231; neighbours 6 F at 1.85–2.29 Å
V ×2 at 0.5000 0.0000 0.5000; neighbours 6 F at 2.06–2.09 Å
F ×4 at 0.7473 0.1680 0.7475; neighbours 3 Li at 1.81–1.90 Å, 1 V at 2.08 Å
F ×4 at 0.7078 0.5144 0.7352; neighbours 3 Li at 1.83–2.11 Å, 1 V at 2.06 Å
F ×4 at 0.7078 0.8225 0.7577; neighbours 4 Li at 1.89–2.29 Å, 1 V at 2.09 Å
Volume 113.5 Å³ per formula unit, formation energy -3.085 eV/atom

### Mg3H3BO6
Space group P6_3/m (No. 176), 26 atoms in the conventional cell
Cell: a = 8.979 Å, c = 3.140 Å
Mg ×6 at 0.6237 0.6566 0.7500; neighbours 6 O at 2.04–2.12 Å
B ×2 at 0.3333 0.6667 0.2500; neighbours 3 O at 1.39 Å
H ×6 at 0.1679 0.1714 0.7500; neighbours 1 O at 0.96 Å
O ×6 at 0.3985 0.8432 0.2500; neighbours 1 B at 1.39 Å, 3 Mg at 2.08–2.12 Å
O ×6 at 0.9141 0.2062 0.2500; neighbours 1 H at 0.96 Å, 3 Mg at 2.04–2.08 Å
Volume 109.6 Å³ per formula unit, formation energy -2.408 eV/atom